## Solid-state reactions, energies at 0 K (calculated, machine-learned potential)

6 RbF + Nd2Te3 -> 3 Rb2Te + 2 NdF3   -57 ± 12 kcal/mol
3 NaCl + YBr3 -> 3 NaBr + YCl3   -3 ± 1.7 kcal/mol
Ca3N2 + 2 LuI3 -> 3 CaI2 + 2 LuN   -206 ± 10 kcal/mol
3 BaO + La2S3 -> 3 BaS + La2O3   -84 ± 6 kcal/mol